## Crystal structure (computed, machine-learned potential, ±0.05 eV/atom)

Mg6CSb
Space group Imm2 (No. 44), 16 atoms in the conventional cell
Cell: a = 4.401 Å, b = 6.997 Å, c = 11.100 Å
Mg ×4; neighbours 1 C at 2.24 Å, 1 Sb at 2.93 Å, 8 Mg at 2.98–3.25 Å
Mg ×4; neighbours 1 C at 2.22 Å, 2 Sb at 2.91 Å, 7 Mg at 3.06–3.25 Å
Mg ×2; neighbours 2 C at 2.20 Å, 8 Mg at 3.08–3.19 Å
Mg ×2; neighbours 1 Sb at 2.79 Å, 6 Mg at 2.98–3.06 Å
Sb ×2; neighbours 7 Mg at 2.79–2.93 Å
C ×2; neighbours 6 Mg at 2.20–2.24 Å
Volume 170.9 Å³ per formula unit, formation energy -0.026 eV/atom